Crystal structures (calculated, ±1.2 kcal/mol per atom)

### Yb4Co
Space group Fd-3m (No. 227), 40 atoms in the conventional cell, origin choice 2
Cell: a = 11.000 Å
Yb ×32 at 0.7584 0.7584 0.2584; neighbours 1 Co at 2.54 Å, 12 Yb at 3.63–4.15 Å
Co ×8 at 0.8750 0.3750 0.3750; neighbours 4 Yb at 2.54 Å
Volume 166.4 Å³ per formula unit, formation energy 53 kcal/mol

### Yb3Co
Space group Pnma (No. 62), 16 atoms in the conventional cell
Cell: a = 7.387 Å, b = 9.140 Å, c = 6.192 Å
Yb ×8 at 0.1733 0.5644 0.8424; neighbours 3 Co at 2.85–3.16 Å, 11 Yb at 3.39–3.87 Å
Yb ×4 at 0.0390 0.7500 0.3640; neighbours 3 Co at 2.75–3.83 Å, 12 Yb at 3.51–3.95 Å
Co ×4 at 0.3780 0.7500 0.5474; neighbours 9 Yb at 2.75–3.83 Å
Volume 104.5 Å³ per formula unit, formation energy 7 kcal/mol

### Co2Zn11
Space group I-43m (No. 217), 52 atoms in the conventional cell
Cell: a = 8.921 Å
Zn ×12 at 0.5000 0.5000 0.8536; neighbours 11 Zn at 2.59–3.01 Å, 2 Co at 2.71 Å
Zn ×8 at 0.1034 0.1034 0.1034; neighbours 9 Zn at 2.59–2.61 Å, 3 Co at 2.60 Å
Zn ×24 at 0.5477 0.1950 0.1950; neighbours 2 Co at 2.52–2.58 Å, 9 Zn at 2.59–3.01 Å
Co ×8 at 0.3281 0.6719 0.6719; neighbours 12 Zn at 2.52–2.71 Å
Volume 177.5 Å³ per formula unit, formation energy -30 kcal/mol

### Co3Zn17
Space group P6_2 (No. 171), 60 atoms in the conventional cell
Cell: a = 11.195 Å, c = 7.612 Å
Zn ×6 at 0.6861 0.7567 0.5000; neighbours 2 Co at 2.46–2.53 Å, 10 Zn at 2.57–3.00 Å
Zn ×6 at 0.5721 0.8870 0.6601; neighbours 1 Co at 2.54 Å, 9 Zn at 2.55–2.84 Å
Zn ×6 at 0.6278 0.1078 0.4595; neighbours 11 Zn at 2.63–3.02 Å, 2 Co at 2.65–2.71 Å
Zn ×6 at 0.7795 0.8493 0.1783; neighbours 3 Co at 2.49–2.63 Å, 8 Zn at 2.61–3.02 Å
Zn ×6 at 0.8457 0.2689 0.6551; neighbours 11 Zn at 2.55–3.02 Å, 1 Co at 2.60 Å
Zn ×6 at 0.8135 0.0231 0.4881; neighbours 3 Co at 2.52–2.66 Å, 8 Zn at 2.59–2.96 Å
Zn ×6 at 0.8897 0.5219 0.5232; neighbours 1 Co at 2.55 Å, 12 Zn at 2.64–3.02 Å
Zn ×6 at 0.3835 0.6617 0.4989; neighbours 2 Co at 2.54–2.62 Å, 10 Zn at 2.65–3.00 Å
Zn ×3 at 0.5000 0.0000 0.1622; neighbours 2 Co at 2.46 Å, 10 Zn at 2.57–2.71 Å
Co ×6 at 0.5745 0.8608 0.3289; neighbours 12 Zn at 2.46–2.71 Å
Co ×3 at 0.0000 0.0000 0.6672; neighbours 8 Zn at 2.49–2.61 Å, 2 Co at 2.54 Å
Volume 275.4 Å³ per formula unit, formation energy -38 kcal/mol

* * *

Crystal structures (±0.05 eV per atom)

CoZn3
Space group Pm-3m (No. 221), 4 atoms in the conventional cell
Cell: a = 3.720 Å
Zn ×3 at 0.5000 0.0000 0.0000
Co ×1 at 0.5000 0.5000 0.5000
Volume 51.5 Å³ per formula unit, formation energy -0.25 eV per formula unit

Zr2Co
Space group Fd-3m (No. 227), 96 atoms in the conventional cell, origin choice 2
Cell: a = 12.135 Å
Zr ×16 at 0.0000 0.7500 0.7500
Zr ×48 at 0.8750 0.3750 0.6876
Co ×32 at 0.7785 0.4715 0.4715
Volume 55.8 Å³ per formula unit, formation energy -0.65 eV per formula unit